# Relaxed crystal structures (computed, from a machine-learned potential, ±5 kJ/mol per atom)

### Ce2ZrO6
Space group I4/mmm (No. 139), 18 atoms in the conventional cell
Cell: a = 3.731 Å, c = 15.898 Å
Ce ×4; neighbours 8 O at 2.31 Å
Zr ×2; neighbours 8 O at 2.24 Å
O ×8; neighbours 2 Zr at 2.24 Å, 2 Ce at 2.31 Å
O ×4; neighbours 4 Ce at 2.31 Å
Volume 110.6 Å³ per formula unit, formation energy -3261 kJ/mol

### Nd2Ni12P7
Space group P-6 (No. 174), 21 atoms in the conventional cell
Cell: a = 9.080 Å, c = 3.700 Å
Nd ×1; neighbours 9 P at 2.92–3.74 Å, 12 Ni at 3.03–3.20 Å, 2 Nd at 3.70 Å
Nd ×1; neighbours 9 P at 2.90–3.72 Å, 12 Ni at 2.98–3.58 Å, 2 Nd at 3.70 Å
Ni ×3; neighbours 4 P at 2.28–2.31 Å, 5 Ni at 2.48–2.86 Å, 3 Nd at 2.98–3.20 Å
Ni ×3; neighbours 4 P at 2.15–2.33 Å, 7 Ni at 2.48–2.69 Å, 1 Nd at 3.10 Å
Ni ×3; neighbours 4 P at 2.28–2.37 Å, 5 Ni at 2.62–2.68 Å, 3 Nd at 3.03–3.12 Å
Ni ×3; neighbours 5 P at 2.29–2.57 Å, 9 Ni at 2.63–2.89 Å, 1 Nd at 3.58 Å
P ×3; neighbours 7 Ni at 2.21–2.57 Å, 3 Nd at 2.90–3.74 Å
P ×3; neighbours 7 Ni at 2.29–2.37 Å, 3 Nd at 2.92–3.72 Å
P ×1; neighbours 9 Ni at 2.15–2.49 Å
Volume 264.2 Å³ per formula unit, formation energy -1638 kJ/mol

### CuGd3SnSe7
Space group P6_3 (No. 173), 24 atoms in the conventional cell
Cell: a = 10.287 Å, c = 6.204 Å
Gd ×6; neighbours 8 Se at 2.85–3.46 Å
Cu ×2; neighbours 3 Se at 2.36 Å
Sn ×2; neighbours 4 Se at 2.48–2.52 Å
Se ×6; neighbours 1 Cu at 2.36 Å, 4 Gd at 2.85–3.46 Å
Se ×6; neighbours 1 Sn at 2.52 Å, 3 Gd at 2.96–3.17 Å
Se ×2; neighbours 1 Sn at 2.48 Å, 3 Gd at 3.00 Å
Volume 284.3 Å³ per formula unit, formation energy -1750 kJ/mol

### Pb2SeS
Space group P4/mmm (No. 123), 4 atoms in the conventional cell
Cell: a = 4.240 Å, c = 5.997 Å
Pb ×1; neighbours 4 Se at 3.00 Å, 2 S at 3.00 Å
Pb ×1; neighbours 4 S at 3.00 Å, 2 Se at 3.00 Å
Se ×1; neighbours 6 Pb at 3.00 Å
S ×1; neighbours 6 Pb at 3.00 Å
Volume 107.8 Å³ per formula unit, formation energy -188 kJ/mol

### K2TlHgF6
Space group Fm-3m (No. 225), 40 atoms in the conventional cell
Cell: a = 9.049 Å
K ×8; neighbours 12 F at 3.20 Å
Tl ×4; neighbours 6 F at 2.26 Å
Hg ×4; neighbours 6 F at 2.26 Å
F ×24; neighbours 1 Tl at 2.26 Å, 1 Hg at 2.26 Å, 4 K at 3.20 Å
Volume 185.3 Å³ per formula unit, formation energy -2017 kJ/mol

### LaGa
Space group Cmcm (No. 63), 8 atoms in the conventional cell
Cell: a = 4.514 Å, b = 11.548 Å, c = 4.214 Å
La ×4; neighbours 7 Ga at 3.21–3.35 Å, 10 La at 3.90–4.51 Å
Ga ×4; neighbours 2 Ga at 2.62 Å, 7 La at 3.21–3.35 Å
Volume 54.9 Å³ per formula unit, formation energy -128 kJ/mol